Crystal structures (computed, ±0.05 eV per atom)

NiCuAl2
Space group Fm-3m (No. 225), 16 atoms in the conventional cell
Cell: a = 5.832 Å
Al ×8 at 0.2500 0.2500 0.7500; neighbours 4 Ni at 2.53 Å, 4 Cu at 2.53 Å, 6 Al at 2.92 Å
Cu ×4 at 0.5000 0.5000 0.0000; neighbours 8 Al at 2.53 Å, 6 Ni at 2.92 Å
Ni ×4 at 0.0000 0.0000 0.5000; neighbours 8 Al at 2.53 Å, 6 Cu at 2.92 Å
Volume 49.6 Å³ per formula unit, formation energy -1.77 eV per formula unit
Same arrangement of atoms: ScCo2Sn, YbCe2In, Tm2TcCu, FeRh2Ga

Cu3Ni4AlO12
Space group R3 (No. 146), 60 atoms in the conventional cell
Cell: a = 9.986 Å, c = 6.287 Å
Al ×3 at 0.3333 0.6667 0.8100; neighbours 6 O at 1.91–2.13 Å
Cu ×9 at 0.4942 0.9892 0.9943; neighbours 5 O at 1.83–2.45 Å
Ni ×3 at 0.0000 0.0000 0.5505; neighbours 6 O at 1.90–2.10 Å
Ni ×9 at 0.1652 0.3310 0.8252; neighbours 6 O at 1.82–1.98 Å
O ×9 at 0.1932 0.6913 0.9893; neighbours 1 Cu at 1.84 Å, 2 Ni at 1.89–2.10 Å, 1 Al at 1.91 Å
O ×9 at 0.8363 0.3152 0.9825; neighbours 2 Ni at 1.82–1.90 Å, 2 Cu at 1.83–2.45 Å
O ×9 at 0.2616 0.2161 0.8970; neighbours 1 Cu at 1.86 Å, 2 Ni at 1.88–1.96 Å
O ×9 at 0.1063 0.4796 0.7473; neighbours 1 Cu at 1.90 Å, 2 Ni at 1.91–1.98 Å, 1 Al at 2.13 Å
Volume 181.0 Å³ per formula unit, formation energy -20.18 eV per formula unit
Same arrangement of atoms: Co4Cu3AlO12